# Relaxed crystal structure (calculated, ±0.03 eV/atom)

### Li2WO4
Space group I4_1/amd (No. 141), 112 atoms in the conventional cell, origin choice 2
Cell: a = 11.867 Å, c = 8.363 Å
Li ×16 at 0.3704 0.5000 0.0000
Li ×16 at 0.8683 0.6183 0.1250
W ×16 at 0.0000 0.1134 0.2220
O ×16 at 0.0000 0.1270 0.0123
O ×16 at 0.1080 0.2500 0.2642
O ×32 at 0.6164 0.4799 0.2446
Volume 73.6 Å³ per formula unit, formation energy -2.401 eV/atom
Same arrangement of atoms: Li2MnF4, Li2FeF4